Crystal structure (computed, ±6 kJ/mol per atom)

### UNi4P2
Space group P4_2/mnm (No. 136), 14 atoms in the conventional cell
Cell: a = 7.059 Å, c = 3.620 Å
U ×2 at 0.0000 0.0000 0.0000; neighbours 6 P at 2.81–2.83 Å, 12 Ni at 3.07–3.12 Å, 2 U at 3.62 Å
Ni ×8 at 0.0888 0.6605 0.5000; neighbours 3 P at 2.30–2.33 Å, 6 Ni at 2.50–2.59 Å, 3 U at 3.07–3.12 Å
P ×4 at 0.7184 0.2816 0.0000; neighbours 6 Ni at 2.30–2.33 Å, 3 U at 2.81–2.83 Å
Volume 90.2 Å³ per formula unit, formation energy -533 kJ/mol

Crystal structures (±0.07 eV/atom)

UNiP2
Space group Pmm2 (No. 25), 12 atoms in the conventional cell
Cell: a = 3.780 Å, b = 3.791 Å, c = 13.429 Å
U ×1; neighbours 9 P at 2.79–3.66 Å, 4 Ni at 3.09 Å, 5 U at 3.78–4.11 Å
U ×1; neighbours 9 P at 2.79–3.38 Å, 2 Ni at 2.94 Å, 5 U at 3.78–4.11 Å
U ×1; neighbours 9 P at 2.88–3.40 Å, 6 Ni at 2.89–3.09 Å, 4 U at 3.78 Å
Ni ×1; neighbours 4 P at 2.25–2.32 Å, 4 Ni at 2.68 Å, 4 U at 3.09 Å
Ni ×1; neighbours 4 P at 2.24–2.33 Å, 4 Ni at 2.68 Å, 4 U at 3.09 Å
Ni ×1; neighbours 4 P at 2.21–2.25 Å, 4 U at 2.89–2.94 Å
P ×1; neighbours 4 Ni at 2.24 Å, 1 P at 2.28 Å, 5 U at 2.95–3.66 Å
P ×1; neighbours 2 Ni at 2.21 Å, 1 P at 2.28 Å, 5 U at 2.88–3.38 Å
P ×1; neighbours 4 Ni at 2.32 Å, 4 U at 2.90 Å
P ×1; neighbours 2 Ni at 2.25 Å, 5 U at 2.87–3.40 Å
P ×1; neighbours 4 U at 2.79 Å
P ×1; neighbours 4 U at 2.79 Å
Volume 64.2 Å³ per formula unit, formation energy -0.964 eV/atom

UNi3P2
Space group Pmmn (No. 59), 36 atoms in the conventional cell
Cell: a = 3.756 Å, b = 10.453 Å, c = 12.333 Å
U ×2; neighbours 8 P at 2.89–3.66 Å, 10 Ni at 2.90–3.21 Å, 4 U at 3.76–3.89 Å
U ×4; neighbours 7 P at 2.81–3.70 Å, 10 Ni at 2.94–3.35 Å, 4 U at 3.76–3.89 Å
Ni ×2; neighbours 4 P at 2.20–2.29 Å, 6 Ni at 2.58–2.85 Å, 2 U at 3.03 Å
Ni ×4; neighbours 4 P at 2.28–2.33 Å, 4 Ni at 2.65–2.79 Å, 4 U at 3.01–3.21 Å
Ni ×4; neighbours 4 P at 2.29–2.34 Å, 5 Ni at 2.52–2.81 Å, 3 U at 2.97–3.09 Å
Ni ×4; neighbours 4 P at 2.28–2.33 Å, 5 Ni at 2.54–2.65 Å, 3 U at 3.00–3.13 Å
Ni ×2; neighbours 5 P at 2.28–2.53 Å, 8 Ni at 2.65–2.85 Å, 2 U at 3.35 Å
Ni ×2; neighbours 3 P at 2.21–2.23 Å, 6 U at 2.90–2.94 Å
P ×4; neighbours 5 Ni at 2.23–2.32 Å, 5 U at 2.92–3.66 Å
P ×2; neighbours 5 Ni at 2.21–2.29 Å, 4 U at 2.89 Å
P ×4; neighbours 7 Ni at 2.20–2.53 Å, 2 U at 2.81 Å
P ×2; neighbours 7 Ni at 2.28–2.34 Å, 4 U at 2.89–3.70 Å
Volume 80.7 Å³ per formula unit, formation energy -0.885 eV/atom

V3NiP2
Space group Pm (No. 6), 18 atoms in the conventional cell
Cell: a = 6.142 Å, b = 3.323 Å, c = 10.709 Å, β = 90.02 °
V ×1; neighbours 4 P at 2.33–2.38 Å, 9 V at 2.69–3.32 Å, 1 Ni at 2.75 Å
V ×1; neighbours 4 P at 2.33–2.39 Å, 9 V at 2.63–3.32 Å, 1 Ni at 2.73 Å
V ×1; neighbours 4 P at 2.35–2.42 Å, 2 Ni at 2.67–2.69 Å, 8 V at 2.67–3.32 Å
V ×1; neighbours 5 P at 2.52–2.57 Å, 2 Ni at 2.68 Å, 10 V at 2.72–3.41 Å
V ×1; neighbours 5 P at 2.47–2.51 Å, 8 V at 2.68–3.38 Å, 4 Ni at 2.69 Å
V ×1; neighbours 5 P at 2.46–2.50 Å, 4 Ni at 2.64–2.79 Å, 8 V at 2.71–3.33 Å
V ×1; neighbours 5 P at 2.49–2.59 Å, 10 V at 2.69–3.38 Å, 2 Ni at 2.79 Å
V ×1; neighbours 5 P at 2.40–2.50 Å, 8 V at 2.63–3.32 Å, 4 Ni at 2.79–2.81 Å
V ×1; neighbours 5 P at 2.47–2.52 Å, 10 V at 2.67–3.41 Å, 2 Ni at 2.86 Å
Ni ×1; neighbours 4 P at 2.22–2.30 Å, 8 V at 2.68–2.86 Å
Ni ×1; neighbours 4 P at 2.23–2.28 Å, 7 V at 2.69–2.81 Å, 1 Ni at 2.77 Å
Ni ×1; neighbours 4 P at 2.25–2.30 Å, 7 V at 2.64–2.79 Å, 1 Ni at 2.77 Å
P ×1; neighbours 2 Ni at 2.28–2.30 Å, 7 V at 2.38–2.50 Å
P ×1; neighbours 1 Ni at 2.26 Å, 8 V at 2.38–2.52 Å
P ×1; neighbours 2 Ni at 2.29 Å, 7 V at 2.39–2.54 Å
P ×1; neighbours 1 Ni at 2.23 Å, 8 V at 2.38–2.53 Å
P ×1; neighbours 2 Ni at 2.22 Å, 7 V at 2.33–2.57 Å
P ×1; neighbours 4 Ni at 2.25 Å, 5 V at 2.35–2.59 Å
Volume 72.8 Å³ per formula unit, formation energy -0.805 eV/atom